Crystal structure (computed, ±0.03 eV per atom)

Ta2Se3
Space group P2_1/m (No. 11), 10 atoms in the conventional cell
Cell: a = 6.480 Å, b = 3.388 Å, c = 9.204 Å, β = 103.54 °
Ta ×2 at 0.1134 0.7500 0.6349; neighbours 6 Se at 2.51–2.71 Å
Ta ×2 at 0.3194 0.7500 0.0035; neighbours 6 Se at 2.55–2.91 Å
Se ×2 at 0.7237 0.7500 0.5143; neighbours 3 Ta at 2.51–2.56 Å
Se ×2 at 0.9740 0.7500 0.1570; neighbours 5 Ta at 2.71–2.91 Å
Se ×2 at 0.4792 0.2500 0.2062; neighbours 4 Ta at 2.55–2.70 Å
Volume 98.2 Å³ per formula unit, formation energy -4.52 eV per formula unit